Relaxed crystal structures (calculated, from a machine-learned potential, ±5 kJ/mol per atom)

### LiFePO4
Space group Pna2_1 (No. 33), 84 atoms in the conventional cell
Cell: a = 19.390 Å, b = 8.078 Å, c = 5.699 Å
Li ×4 at 0.5118 0.2663 0.6038
Li ×4 at 0.3227 0.7476 0.3343
Li ×4 at 0.3430 0.2541 0.6874
Fe ×4 at 0.4300 0.9971 0.7959
Fe ×4 at 0.4009 0.4494 0.1442
Fe ×4 at 0.2642 0.5356 0.7948
P ×4 at 0.4287 0.5914 0.6538
P ×4 at 0.4081 0.0790 0.2849
P ×4 at 0.2622 0.9123 0.7816
O ×4 at 0.4962 0.4975 0.6376
O ×4 at 0.4671 0.9546 0.2403
O ×4 at 0.4209 0.1737 0.5159
O ×4 at 0.4086 0.2036 0.0789
O ×4 at 0.4371 0.7505 0.7986
O ×4 at 0.4012 0.6253 0.4059
O ×4 at 0.3751 0.4819 0.7877
O ×4 at 0.3398 0.9856 0.2998
O ×4 at 0.3259 0.0200 0.8009
O ×4 at 0.2931 0.5171 0.1492
O ×4 at 0.2651 0.3603 0.5243
O ×4 at 0.2253 0.2561 0.1338
Volume 74.4 Å³ per formula unit, formation energy -1566 kJ/mol

---

### Ce4Y2O11
Space group P-4m2 (No. 115), 17 atoms in the conventional cell
Cell: a = 3.807 Å, c = 16.113 Å
Ce ×2 at 0.0000 0.5000 0.7485
Ce ×2 at 0.5000 0.0000 0.9163
Y ×2 at 0.0000 0.5000 0.4073
O ×1 at 0.0000 0.0000 0.5000
O ×2 at 0.5000 0.5000 0.6536
O ×2 at 0.0000 0.0000 0.6737
O ×2 at 0.0000 0.0000 0.8366
O ×2 at 0.5000 0.5000 0.8281
O ×1 at 0.5000 0.5000 0.0000
O ×1 at 0.0000 0.0000 0.0000
Volume 233.5 Å³ per formula unit, formation energy -6224 kJ/mol

---

### BaPr2Mn3O9
Space group C2/m (No. 12), 60 atoms in the conventional cell
Cell: a = 9.496 Å, b = 5.475 Å, c = 13.384 Å, β = 90.72 °
Ba ×4 at 0.4914 0.0000 0.2506
Pr ×4 at 0.1751 0.0000 0.5768
Pr ×4 at 0.3403 0.5000 0.9197
Mn ×2 at 0.5000 0.0000 0.0000
Mn ×4 at 0.1606 0.0000 0.3307
Mn ×2 at 0.0000 0.5000 0.5000
Mn ×4 at 0.1711 0.0000 0.8326
O ×8 at 0.4349 0.2632 0.0858
O ×8 at 0.1020 0.2482 0.4288
O ×8 at 0.2731 0.7397 0.7649
O ×4 at 0.3133 0.0000 0.9388
O ×4 at 0.4677 0.5000 0.2753
O ×4 at 0.1642 0.5000 0.5906
Volume 174.0 Å³ per formula unit, formation energy -4082 kJ/mol

---

### Li2AgHg
Space group Fm-3m (No. 225), 16 atoms in the conventional cell
Cell: a = 6.354 Å
Li ×8 at 0.2500 0.7500 0.7500
Ag ×4 at 0.0000 0.0000 0.0000
Hg ×4 at 0.0000 0.5000 0.0000
Volume 64.1 Å³ per formula unit, formation energy -110 kJ/mol
Same arrangement of atoms: ScRh2Zn, Ti2MnNi, MgNi2Ga, Mg2IrRh